Relaxed crystal structures (calculated, ±0.03 eV/atom)

Mo3WTe4Se4
Space group P3m1 (No. 156), 12 atoms in the conventional cell
Cell: a = 3.389 Å, c = 36.325 Å
Te ×1 at 0.6667 0.3333 0.3335; neighbours 3 Mo at 2.69 Å
Te ×1 at 0.6667 0.3333 0.7055; neighbours 3 Mo at 2.69 Å
Te ×1 at 0.6667 0.3333 0.2316; neighbours 3 Mo at 2.69 Å
Te ×1 at 0.6667 0.3333 0.6037; neighbours 3 Mo at 2.69 Å
Mo ×1 at 0.6667 0.3333 0.0973; neighbours 6 Se at 2.54 Å
Mo ×1 at 0.0000 0.0000 0.2825; neighbours 6 Te at 2.69 Å, 6 Mo at 3.39 Å
Mo ×1 at 0.0000 0.0000 0.6547; neighbours 6 Te at 2.69 Å, 6 Mo at 3.39 Å
W ×1 at 0.6667 0.3333 0.4685; neighbours 6 Se at 2.55 Å
Se ×1 at 0.0000 0.0000 0.0525; neighbours 3 Mo at 2.54 Å
Se ×1 at 0.0000 0.0000 0.4235; neighbours 3 W at 2.55 Å
Se ×1 at 0.0000 0.0000 0.1422; neighbours 3 Mo at 2.55 Å
Se ×1 at 0.0000 0.0000 0.5134; neighbours 3 W at 2.55 Å
Volume 361.3 Å³ per formula unit, formation energy −0.466 eV/atom

MoWTe2Se2
Space group P3m1 (No. 156), 6 atoms in the conventional cell
Cell: a = 3.386 Å, c = 22.025 Å
Te ×1 at 0.3333 0.6667 0.5384; neighbours 3 Mo at 2.69 Å
Te ×1 at 0.3333 0.6667 0.3704; neighbours 3 Mo at 2.69 Å
Mo ×1 at 0.6667 0.3333 0.4545; neighbours 6 Te at 2.69 Å, 6 Mo at 3.39 Å
W ×1 at 0.3333 0.6667 0.1474; neighbours 6 Se at 2.55 Å
Se ×1 at 0.6667 0.3333 0.0732; neighbours 3 W at 2.55 Å
Se ×1 at 0.6667 0.3333 0.2216; neighbours 3 W at 2.55 Å
Volume 218.7 Å³ per formula unit, formation energy −0.413 eV/atom

MoW2Te4Se2
Space group P-6m2 (No. 187), 9 atoms in the conventional cell
Cell: a = 3.434 Å, c = 29.532 Å
Te ×2 at 0.6667 0.3333 0.2118; neighbours 3 W at 2.70 Å
Te ×2 at 0.6667 0.3333 0.6638; neighbours 3 W at 2.70 Å
Mo ×1 at 0.6667 0.3333 0.5000; neighbours 6 Se at 2.56 Å
W ×2 at 0.3333 0.6667 0.2739; neighbours 6 Te at 2.70 Å, 6 W at 3.43 Å
Se ×2 at 0.3333 0.6667 0.5547; neighbours 3 Mo at 2.56 Å
Volume 301.5 Å³ per formula unit, formation energy −0.287 eV/atom

MoWTe3Se
Space group P3m1 (No. 156), 12 atoms in the conventional cell
Cell: a = 3.452 Å, c = 36.521 Å
Te ×1 at 0.0000 0.0000 0.7076; neighbours 3 W at 2.70 Å
Te ×1 at 0.3333 0.6667 0.0495; neighbours 3 Mo at 2.70 Å
Te ×1 at 0.3333 0.6667 0.4139; neighbours 3 W at 2.71 Å
Te ×1 at 0.3333 0.6667 0.1495; neighbours 3 Mo at 2.70 Å
Te ×1 at 0.3333 0.6667 0.5142; neighbours 3 W at 2.71 Å
Te ×1 at 0.0000 0.0000 0.6074; neighbours 3 W at 2.71 Å
Mo ×1 at 0.0000 0.0000 0.0995; neighbours 6 Te at 2.70 Å, 6 Mo at 3.45 Å
Mo ×1 at 0.3333 0.6667 0.2818; neighbours 6 Se at 2.56 Å
W ×1 at 0.0000 0.0000 0.4640; neighbours 6 Te at 2.71 Å, 6 W at 3.45 Å
W ×1 at 0.3333 0.6667 0.6576; neighbours 6 Te at 2.70 Å, 6 W at 3.45 Å
Se ×1 at 0.0000 0.0000 0.3259; neighbours 3 Mo at 2.56 Å
Se ×1 at 0.0000 0.0000 0.2378; neighbours 3 Mo at 2.56 Å
Volume 188.5 Å³ per formula unit, formation energy −0.298 eV/atom

MoWTe2Se2
Space group P3m1 (No. 156), 6 atoms in the conventional cell
Cell: a = 3.392 Å, c = 21.493 Å
Te ×1 at 0.6667 0.3333 0.0584; neighbours 3 W at 2.70 Å
Te ×1 at 0.6667 0.3333 0.2309; neighbours 3 W at 2.70 Å
Mo ×1 at 0.6667 0.3333 0.4573; neighbours 6 Se at 2.55 Å
W ×1 at 0.3333 0.6667 0.1445; neighbours 6 Te at 2.70 Å, 6 W at 3.39 Å
Se ×1 at 0.3333 0.6667 0.5330; neighbours 3 Mo at 2.55 Å
Se ×1 at 0.3333 0.6667 0.3815; neighbours 3 Mo at 2.55 Å
Volume 214.1 Å³ per formula unit, formation energy −0.374 eV/atom

MoWTeSe3
Space group P3m1 (No. 156), 12 atoms in the conventional cell
Cell: a = 3.331 Å, c = 35.294 Å
Te ×1 at 0.0000 0.0000 0.7101; neighbours 3 Mo at 2.68 Å
Te ×1 at 0.0000 0.0000 0.6040; neighbours 3 Mo at 2.68 Å
Mo ×1 at 0.0000 0.0000 0.0998; neighbours 6 Se at 2.53 Å
Mo ×1 at 0.3333 0.6667 0.6571; neighbours 6 Te at 2.68 Å, 6 Mo at 3.33 Å
W ×1 at 0.0000 0.0000 0.4643; neighbours 6 Se at 2.54 Å
W ×1 at 0.3333 0.6667 0.2818; neighbours 6 Se at 2.54 Å
Se ×1 at 0.0000 0.0000 0.3286; neighbours 3 W at 2.54 Å
Se ×1 at 0.3333 0.6667 0.0532; neighbours 3 Mo at 2.53 Å
Se ×1 at 0.3333 0.6667 0.4174; neighbours 3 W at 2.54 Å
Se ×1 at 0.3333 0.6667 0.1465; neighbours 3 Mo at 2.53 Å
Se ×1 at 0.3333 0.6667 0.5111; neighbours 3 W at 2.54 Å
Se ×1 at 0.0000 0.0000 0.2349; neighbours 3 W at 2.54 Å
Volume 169.5 Å³ per formula unit, formation energy −0.548 eV/atom

MoW2Te2Se4
Space group P3m1 (No. 156), 9 atoms in the conventional cell
Cell: a = 3.352 Å, c = 29.082 Å
Te ×1 at 0.3333 0.6667 0.5111; neighbours 3 W at 2.69 Å
Te ×1 at 0.3333 0.6667 0.6397; neighbours 3 W at 2.69 Å
Mo ×1 at 0.3333 0.6667 0.3428; neighbours 6 Se at 2.54 Å
W ×1 at 0.0000 0.0000 0.1227; neighbours 6 Se at 2.54 Å
W ×1 at 0.0000 0.0000 0.5755; neighbours 6 Te at 2.69 Å, 6 W at 3.35 Å
Se ×1 at 0.0000 0.0000 0.3992; neighbours 3 Mo at 2.54 Å
Se ×1 at 0.3333 0.6667 0.0662; neighbours 3 W at 2.54 Å
Se ×1 at 0.3333 0.6667 0.1793; neighbours 3 W at 2.54 Å
Se ×1 at 0.0000 0.0000 0.2864; neighbours 3 Mo at 2.54 Å
Volume 283.0 Å³ per formula unit, formation energy −0.454 eV/atom

MoWTe3Se
Space group P3m1 (No. 156), 12 atoms in the conventional cell
Cell: a = 3.450 Å, c = 37.287 Å
Te ×1 at 0.0000 0.0000 0.3273; neighbours 3 Mo at 2.70 Å
Te ×1 at 0.0000 0.0000 0.7065; neighbours 3 W at 2.70 Å
Te ×1 at 0.3333 0.6667 0.4183; neighbours 3 W at 2.71 Å
Te ×1 at 0.3333 0.6667 0.5167; neighbours 3 W at 2.71 Å
Te ×1 at 0.0000 0.0000 0.2293; neighbours 3 Mo at 2.70 Å
Te ×1 at 0.0000 0.0000 0.6083; neighbours 3 W at 2.71 Å
Mo ×1 at 0.0000 0.0000 0.0997; neighbours 6 Se at 2.56 Å
Mo ×1 at 0.3333 0.6667 0.2783; neighbours 6 Te at 2.70 Å, 6 Mo at 3.45 Å
W ×1 at 0.0000 0.0000 0.4675; neighbours 6 Te at 2.71 Å, 6 W at 3.45 Å
W ×1 at 0.3333 0.6667 0.6575; neighbours 6 Te at 2.70 Å, 6 W at 3.45 Å
Se ×1 at 0.3333 0.6667 0.0565; neighbours 3 Mo at 2.56 Å
Se ×1 at 0.3333 0.6667 0.1429; neighbours 3 Mo at 2.56 Å
Volume 192.2 Å³ per formula unit, formation energy −0.298 eV/atom

Relaxed crystal structures (±3 kJ/mol per atom)

Mo3WTe4Se4
Space group P3m1 (No. 156), 12 atoms in the conventional cell
Cell: a = 3.388 Å, c = 36.989 Å
Te ×1 at 0.0000 0.0000 0.3295; neighbours 3 Mo at 2.69 Å
Te ×1 at 0.3333 0.6667 0.4216; neighbours 3 Mo at 2.69 Å
Te ×1 at 0.3333 0.6667 0.5217; neighbours 3 Mo at 2.69 Å
Te ×1 at 0.0000 0.0000 0.2293; neighbours 3 Mo at 2.69 Å
Mo ×1 at 0.0000 0.0000 0.0975; neighbours 6 Se at 2.54 Å
Mo ×1 at 0.0000 0.0000 0.4717; neighbours 6 Te at 2.69 Å, 6 Mo at 3.39 Å
Mo ×1 at 0.3333 0.6667 0.2794; neighbours 6 Te at 2.69 Å, 6 Mo at 3.39 Å
W ×1 at 0.3333 0.6667 0.6544; neighbours 6 Se at 2.55 Å
Se ×1 at 0.0000 0.0000 0.6985; neighbours 3 W at 2.55 Å
Se ×1 at 0.3333 0.6667 0.0535; neighbours 3 Mo at 2.54 Å
Se ×1 at 0.3333 0.6667 0.1416; neighbours 3 Mo at 2.55 Å
Se ×1 at 0.0000 0.0000 0.6102; neighbours 3 W at 2.55 Å
Volume 367.6 Å³ per formula unit, formation energy -542 kJ/mol

Mo2WTe2Se4
Space group P3m1 (No. 156), 9 atoms in the conventional cell
Cell: a = 3.350 Å, c = 29.086 Å
Te ×1 at 0.6667 0.3333 0.0546; neighbours 3 Mo at 2.68 Å
Te ×1 at 0.6667 0.3333 0.1828; neighbours 3 Mo at 2.69 Å
Mo ×1 at 0.3333 0.6667 0.1186; neighbours 6 Te at 2.68 Å, 6 Mo at 3.35 Å
Mo ×1 at 0.6667 0.3333 0.3511; neighbours 6 Se at 2.54 Å
W ×1 at 0.3333 0.6667 0.5712; neighbours 6 Se at 2.54 Å
Se ×1 at 0.3333 0.6667 0.4075; neighbours 3 Mo at 2.54 Å
Se ×1 at 0.6667 0.3333 0.5146; neighbours 3 W at 2.54 Å
Se ×1 at 0.6667 0.3333 0.6278; neighbours 3 W at 2.54 Å
Se ×1 at 0.3333 0.6667 0.2946; neighbours 3 Mo at 2.54 Å
Volume 282.7 Å³ per formula unit, formation energy -454 kJ/mol